Crystal structure (computed, machine-learned potential, ±0.03 eV/atom)

ZnSbF6
Space group R-3 (No. 148), 24 atoms in the conventional cell
Cell: a = 5.266 Å, c = 14.110 Å
Zn ×3 at 0.3333 0.6667 0.1667; neighbours 6 F at 2.02 Å
Sb ×3 at 0.6667 0.3333 0.3333; neighbours 6 F at 2.01 Å
F ×18 at 0.0493 0.3327 0.0830; neighbours 1 Sb at 2.01 Å, 1 Zn at 2.02 Å
Volume 113.0 Å³ per formula unit, formation energy -2.323 eV/atom
Same arrangement of atoms: MnSnF6, LiIrF6, LiPtF6, NiRhF6

* * *

Crystal structures (±5 kJ/mol per atom)

Ni2O3
Space group Cmcm (No. 63), 40 atoms in the conventional cell
Cell: a = 2.806 Å, b = 9.675 Å, c = 14.108 Å
Ni ×8 at 0.5000 0.3655 0.0507; neighbours 6 O at 1.92–2.06 Å
Ni ×8 at 0.0000 0.4029 0.6358; neighbours 6 O at 1.81–2.13 Å
O ×4 at 0.5000 0.0000 0.5000; neighbours 6 Ni at 2.04–2.13 Å
O ×8 at 0.0000 0.0214 0.8378; neighbours 3 Ni at 1.85–1.92 Å
O ×8 at 0.5000 0.2840 0.9185; neighbours 5 Ni at 1.97–2.06 Å
O ×4 at 0.0000 0.3181 0.7500; neighbours 2 Ni at 1.81 Å
Volume 47.9 Å³ per formula unit, formation energy -389 kJ/mol

CeAuSb
Space group P6_3/mmc (No. 194), 12 atoms in the conventional cell
Cell: a = 4.601 Å, c = 16.619 Å
Ce ×2 at 0.0000 0.0000 0.0000; neighbours 6 Sb at 3.24 Å, 6 Au at 3.75 Å, 8 Ce at 4.15–4.60 Å
Ce ×2 at 0.0000 0.0000 0.7500; neighbours 6 Au at 3.06 Å, 6 Sb at 3.51 Å, 8 Ce at 4.15–4.60 Å
Sb ×4 at 0.6667 0.3333 0.8884; neighbours 3 Au at 2.77 Å, 6 Ce at 3.24–3.51 Å
Au ×4 at 0.3333 0.6667 0.8408; neighbours 3 Sb at 2.77 Å, 1 Au at 3.02 Å, 6 Ce at 3.06–3.75 Å
Volume 76.2 Å³ per formula unit, formation energy -299 kJ/mol
Same arrangement of atoms: ErZnSn, LuZnSn, TmZnSn, DyZnSn

Nb4Fe3Si5
Space group Pmn2_1 (No. 31), 72 atoms in the conventional cell
Cell: a = 4.907 Å, b = 15.437 Å, c = 12.800 Å
Nb ×2 at 0.0000 0.2053 0.3944; neighbours 6 Si at 2.56–2.95 Å, 6 Fe at 2.62–3.24 Å, 4 Nb at 2.98–3.27 Å
Nb ×2 at 0.0000 0.4029 0.4863; neighbours 7 Si at 2.70–2.89 Å, 4 Fe at 2.84–2.91 Å, 5 Nb at 2.87–3.27 Å
Nb ×2 at 0.5000 0.4794 0.1738; neighbours 8 Si at 2.71–2.96 Å, 4 Fe at 2.86–3.03 Å, 4 Nb at 2.88–3.01 Å
Nb ×2 at 0.0000 0.5079 0.3011; neighbours 8 Si at 2.77–2.95 Å, 4 Nb at 2.87–2.98 Å, 4 Fe at 2.93–2.97 Å
Nb ×2 at 0.0000 0.1921 0.1622; neighbours 6 Si at 2.69–2.80 Å, 5 Fe at 2.87–3.03 Å, 6 Nb at 2.98–3.51 Å
Nb ×2 at 0.0000 0.6890 0.3661; neighbours 7 Si at 2.63–2.78 Å, 4 Fe at 2.78–2.88 Å, 5 Nb at 2.92–3.35 Å
Nb ×2 at 0.5000 0.9599 0.4588; neighbours 7 Si at 2.62–2.75 Å, 4 Fe at 2.90–3.19 Å, 6 Nb at 3.09–3.51 Å
Nb ×2 at 0.5000 0.0807 0.1012; neighbours 7 Si at 2.63–2.81 Å, 4 Fe at 2.85–3.19 Å, 6 Nb at 3.10–3.50 Å
Nb ×2 at 0.0000 0.9038 0.3282; neighbours 7 Si at 2.64–2.77 Å, 4 Fe at 2.86–3.18 Å, 6 Nb at 3.07–3.50 Å
Nb ×2 at 0.5000 0.3034 0.0981; neighbours 7 Si at 2.66–2.78 Å, 4 Fe at 2.87 Å, 5 Nb at 2.88–3.44 Å
Nb ×2 at 0.5000 0.2884 0.4924; neighbours 7 Si at 2.56–3.19 Å, 6 Fe at 2.85–3.31 Å, 4 Nb at 3.02–3.04 Å
Nb ×2 at 0.5000 0.7887 0.2916; neighbours 7 Si at 2.58–2.78 Å, 5 Fe at 2.90–3.16 Å, 5 Nb at 3.05–3.40 Å
Fe ×4 at 0.7498 0.6466 0.1776; neighbours 4 Si at 2.24–2.36 Å, 2 Fe at 2.45 Å, 6 Nb at 2.78–2.93 Å
Fe ×4 at 0.7501 0.0699 0.3018; neighbours 5 Si at 2.31–2.41 Å, 2 Fe at 2.45 Å, 5 Nb at 2.70–2.90 Å
Fe ×4 at 0.7486 0.8896 0.0995; neighbours 6 Si at 2.41–2.47 Å, 2 Fe at 2.44–2.47 Å, 6 Nb at 3.16–3.31 Å
Fe ×2 at 0.5000 0.6819 0.4830; neighbours 6 Si at 2.24–2.35 Å, 6 Nb at 2.87–3.01 Å
Fe ×4 at 0.7517 0.3325 0.2977; neighbours 3 Si at 2.29–2.41 Å, 2 Fe at 2.44–2.47 Å, 7 Nb at 2.62–3.03 Å
Si ×2 at 0.5000 0.2009 0.2664; neighbours 4 Fe at 2.41 Å, 1 Si at 2.48 Å, 7 Nb at 2.67–3.19 Å
Si ×2 at 0.5000 0.9516 0.2464; neighbours 4 Fe at 2.31–2.44 Å, 5 Nb at 2.58–2.77 Å
Si ×2 at 0.5000 0.7505 0.0874; neighbours 4 Fe at 2.33–2.47 Å, 5 Nb at 2.56–2.80 Å
Si ×4 at 0.7507 0.8102 0.4749; neighbours 1 Fe at 2.33 Å, 2 Si at 2.45 Å, 7 Nb at 2.63–2.69 Å
Si ×2 at 0.0000 0.0399 0.4557; neighbours 4 Fe at 2.37–2.46 Å, 5 Nb at 2.63–2.75 Å
Si ×2 at 0.0000 0.7767 0.1902; neighbours 4 Fe at 2.36–2.43 Å, 5 Nb at 2.63–2.78 Å
Si ×2 at 0.0000 0.5487 0.0904; neighbours 2 Fe at 2.24 Å, 2 Si at 2.56 Å, 6 Nb at 2.77–2.89 Å
Si ×2 at 0.0000 0.3737 0.1541; neighbours 3 Fe at 2.30–2.35 Å, 6 Nb at 2.78–2.96 Å
Si ×2 at 0.0000 0.0162 0.1627; neighbours 4 Fe at 2.32–2.45 Å, 5 Nb at 2.64–2.76 Å
Si ×2 at 0.5000 0.1286 0.4395; neighbours 4 Fe at 2.33–2.41 Å, 1 Si at 2.48 Å, 4 Nb at 2.56–2.79 Å
Si ×2 at 0.5000 0.6126 0.3206; neighbours 3 Fe at 2.27–2.34 Å, 2 Si at 2.61 Å, 6 Nb at 2.74–2.95 Å
Si ×2 at 0.5000 0.4377 0.3797; neighbours 2 Fe at 2.29 Å, 6 Nb at 2.71–2.86 Å
Si ×4 at 0.7680 0.5648 0.4872; neighbours 1 Fe at 2.24 Å, 4 Si at 2.28–2.63 Å, 5 Nb at 2.72–2.78 Å
Volume 161.6 Å³ per formula unit, formation energy -652 kJ/mol

LiPdIn2
Space group Fm-3m (No. 225), 16 atoms in the conventional cell
Cell: a = 6.467 Å
Li ×4 at 0.0000 0.0000 0.5000; neighbours 8 In at 2.80 Å, 6 Pd at 3.23 Å
In ×8 at 0.7500 0.7500 0.7500; neighbours 4 Li at 2.80 Å, 4 Pd at 2.80 Å, 6 In at 3.23 Å
Pd ×4 at 0.0000 0.0000 0.0000; neighbours 8 In at 2.80 Å, 6 Li at 3.23 Å
Volume 67.6 Å³ per formula unit, formation energy -211 kJ/mol
Same arrangement of atoms: TiTc2Ge, FeRh2Sn, LiTi2Ir, CrCo2Ga